# Relaxed crystal structure (computed, ±0.03 eV per atom)

K2HoCPO7
Space group P2_1/m (No. 11), 24 atoms in the conventional cell
Cell: a = 5.583 Å, b = 7.046 Å, c = 9.949 Å, β = 90.50 °
K ×4 at 0.7469 0.0200 0.7842
Ho ×2 at 0.2071 0.7500 0.6224
P ×2 at 0.2892 0.2500 0.5680
C ×2 at 0.2619 0.7500 0.8944
O ×2 at 0.7047 0.2500 0.9821
O ×2 at 0.0511 0.7500 0.8377
O ×2 at 0.4395 0.7500 0.8086
O ×4 at 0.2026 0.0705 0.6402
O ×2 at 0.8122 0.7500 0.5771
O ×2 at 0.5663 0.2500 0.5625
Volume 195.7 Å³ per formula unit, formation energy -31.86 eV per formula unit

* * *

# Relaxed crystal structures (±0.05 eV per atom)

### LaHo4C10
Space group C2/m (No. 12), 30 atoms in the conventional cell
Cell: a = 19.842 Å, b = 5.229 Å, c = 4.082 Å, β = 91.53 °
La ×2 at 0.5000 0.5000 0.5000; neighbours 10 C at 2.60–2.81 Å, 10 Ho at 3.71–4.12 Å, 2 La at 4.08 Å
Ho ×4 at 0.8998 0.5000 0.9093; neighbours 10 C at 2.43–2.74 Å, 8 Ho at 3.70–4.15 Å, 4 La at 3.71–4.04 Å
Ho ×4 at 0.7956 0.0000 0.2902; neighbours 10 C at 2.41–2.73 Å, 11 Ho at 3.64–4.15 Å, 1 La at 4.12 Å
C ×4 at 0.9119 0.0000 0.0155; neighbours 1 C at 1.29 Å, 3 Ho at 2.59–2.66 Å, 2 La at 2.60–2.77 Å
C ×4 at 0.8224 0.5000 0.4346; neighbours 1 C at 1.30 Å, 5 Ho at 2.44–2.73 Å
C ×4 at 0.7183 0.0000 0.8193; neighbours 1 C at 1.30 Å, 5 Ho at 2.43–2.68 Å
C ×4 at 0.6294 0.5000 0.2343; neighbours 1 C at 1.29 Å, 4 Ho at 2.41–2.74 Å, 1 La at 2.81 Å
C ×4 at 0.5207 0.0000 0.6263; neighbours 1 C at 1.30 Å, 3 Ho at 2.43–2.73 Å, 2 La at 2.69 Å
Volume 211.7 Å³ per formula unit, formation energy -4.88 eV per formula unit

### La4HoC10
Space group Fmmm (No. 69), 60 atoms in the conventional cell
Cell: a = 5.474 Å, b = 6.492 Å, c = 27.270 Å
La ×8 at 0.0000 0.0000 0.4010; neighbours 10 C at 2.60–2.82 Å, 4 Ho at 3.84–4.22 Å, 8 La at 3.86–4.25 Å
La ×8 at 0.5000 0.0000 0.3010; neighbours 10 C at 2.60–2.90 Å, 12 La at 3.86–4.27 Å
Ho ×4 at 0.0000 0.0000 0.0000; neighbours 10 C at 2.60–2.81 Å, 8 La at 3.84–4.22 Å, 4 Ho at 4.25 Å
C ×16 at 0.5000 0.5993 0.0953; neighbours 1 C at 1.29 Å, 4 La at 2.60–2.90 Å, 1 Ho at 2.68 Å
C ×16 at 0.5000 0.0993 0.1997; neighbours 1 C at 1.29 Å, 5 La at 2.60–2.84 Å
C ×8 at 0.0000 0.1001 0.5000; neighbours 1 C at 1.30 Å, 3 Ho at 2.60–2.81 Å, 2 La at 2.78 Å
Volume 242.3 Å³ per formula unit, formation energy -4.21 eV per formula unit

### Li2HoCPO7
Space group P2_1/m (No. 11), 24 atoms in the conventional cell
Cell: a = 4.665 Å, b = 6.587 Å, c = 9.468 Å, β = 97.75 °
Li ×4 at 0.2061 0.0010 0.3360; neighbours 4 O at 1.95–2.14 Å
Ho ×2 at 0.7386 0.2500 0.1272; neighbours 7 O at 2.21–2.52 Å
P ×2 at 0.7532 0.7500 0.1125; neighbours 4 O at 1.52–1.55 Å
C ×2 at 0.7199 0.2500 0.4237; neighbours 3 O at 1.26–1.31 Å
O ×2 at 0.3128 0.7500 0.4460; neighbours 1 C at 1.26 Å, 2 Li at 1.98 Å
O ×2 at 0.9696 0.2500 0.3808; neighbours 1 C at 1.28 Å, 2 Li at 2.05 Å, 1 Ho at 2.50 Å
O ×2 at 0.4976 0.2500 0.3237; neighbours 1 C at 1.31 Å, 2 Li at 2.14 Å, 1 Ho at 2.30 Å
O ×4 at 0.8826 0.9395 0.1887; neighbours 1 P at 1.52 Å, 1 Li at 1.95 Å, 1 Ho at 2.21 Å
O ×2 at 0.2006 0.2500 0.0470; neighbours 1 P at 1.55 Å, 2 Ho at 2.38–2.52 Å
O ×2 at 0.4224 0.7500 0.1059; neighbours 1 P at 1.54 Å, 1 Ho at 2.23 Å
Volume 144.1 Å³ per formula unit, formation energy -31.86 eV per formula unit